Crystal structures (calculated, ±0.05 eV per atom)

### Ti2Co12P7
Space group P-6 (No. 174), 21 atoms in the conventional cell
Cell: a = 8.849 Å, c = 3.472 Å
Ti ×1 at 0.3333 0.6667 0.0000; neighbours 6 P at 2.72 Å, 12 Co at 2.86–3.16 Å, 2 Ti at 3.47 Å
Ti ×1 at 0.6667 0.3333 0.5000; neighbours 6 P at 2.70 Å, 12 Co at 2.82–3.36 Å, 2 Ti at 3.47 Å
Co ×3 at 0.4391 0.0644 0.0000; neighbours 4 P at 2.13–2.31 Å, 5 Co at 2.52–2.66 Å, 3 Ti at 2.82–3.16 Å
Co ×3 at 0.3867 0.4409 0.5000; neighbours 4 P at 2.15–2.26 Å, 5 Co at 2.49–2.64 Å, 3 Ti at 2.86–3.07 Å
Co ×3 at 0.1609 0.2785 0.0000; neighbours 4 P at 2.14–2.22 Å, 7 Co at 2.49–2.64 Å, 1 Ti at 2.98 Å
Co ×3 at 0.2293 0.0970 0.5000; neighbours 5 P at 2.25–2.47 Å, 9 Co at 2.63–3.06 Å, 1 Ti at 3.36 Å
P ×3 at 0.1226 0.4115 0.5000; neighbours 7 Co at 2.15–2.31 Å, 2 Ti at 2.72 Å
P ×1 at 0.0000 0.0000 0.0000; neighbours 9 Co at 2.14–2.47 Å
P ×3 at 0.4147 0.2924 0.0000; neighbours 7 Co at 2.13–2.42 Å, 2 Ti at 2.70 Å
Volume 235.5 Å³ per formula unit, formation energy -14.99 eV per formula unit

---

### MgTi6N4O6
Space group Amm2 (No. 38), 34 atoms in the conventional cell
Cell: a = 9.766 Å, b = 3.907 Å, c = 9.666 Å
Mg ×2 at 0.0000 0.0000 0.5002; neighbours 5 O at 2.06–2.34 Å, 2 N at 2.28 Å
Ti ×2 at 0.0000 0.5000 0.7086; neighbours 2 N at 1.95 Å, 4 O at 1.95–2.01 Å
Ti ×4 at 0.6953 0.5000 0.6472; neighbours 3 O at 1.97–2.17 Å, 3 N at 2.00–2.25 Å
Ti ×2 at 0.5000 0.0000 0.7952; neighbours 2 N at 1.98 Å, 4 O at 1.99 Å
Ti ×4 at 0.7930 0.0000 0.8498; neighbours 3 O at 1.87–2.41 Å, 3 N at 1.99–2.02 Å
N ×4 at 0.1601 0.5000 0.8283; neighbours 4 Ti at 1.95–2.25 Å, 1 Mg at 2.28 Å
N ×4 at 0.3288 0.0000 0.6848; neighbours 4 Ti at 1.98–2.00 Å
O ×2 at 0.5000 0.5000 0.7542; neighbours 4 Ti at 1.99–2.17 Å
O ×4 at 0.8748 0.5000 0.5441; neighbours 3 Ti at 2.01–2.04 Å, 2 Mg at 2.34 Å
O ×4 at 0.6315 0.0000 0.9539; neighbours 3 Ti at 1.87–2.00 Å
O ×2 at 0.0000 0.0000 0.7134; neighbours 4 Ti at 1.95–2.41 Å, 1 Mg at 2.06 Å
Volume 184.4 Å³ per formula unit, formation energy -40.56 eV per formula unit

---

### BaTiP2O8
Space group C2/m (No. 12), 24 atoms in the conventional cell
Cell: a = 8.202 Å, b = 5.177 Å, c = 7.693 Å, β = 94.51 °
Ba ×2 at 0.0000 0.0000 0.5000; neighbours 10 O at 2.78–3.08 Å
Ti ×2 at 0.5000 0.5000 0.0000; neighbours 6 O at 1.88–1.95 Å
P ×4 at 0.3670 0.0000 0.2079; neighbours 4 O at 1.51–1.54 Å
O ×4 at 0.3159 0.0000 0.3920; neighbours 1 P at 1.51 Å, 3 Ba at 2.78–3.08 Å
O ×8 at 0.4726 0.2416 0.1806; neighbours 1 P at 1.54 Å, 1 Ti at 1.95 Å, 1 Ba at 2.79 Å
O ×4 at 0.2251 0.0000 0.0668; neighbours 1 P at 1.53 Å, 1 Ti at 1.88 Å
Volume 162.8 Å³ per formula unit, formation energy -36.56 eV per formula unit

---

### Rb6Mo27S31
Space group R-3c (No. 167), 384 atoms in the conventional cell
Cell: a = 9.233 Å, c = 110.284 Å
Rb ×12 at 0.6667 0.3333 0.2375; neighbours 10 S at 3.17–3.83 Å
Rb ×12 at 0.6667 0.3333 0.1958; neighbours 9 S at 3.41–3.65 Å
Rb ×12 at 0.3333 0.6667 0.4847; neighbours 10 S at 3.38–4.06 Å
Mo ×36 at 0.9922 0.8309 0.2706; neighbours 5 S at 2.40–2.62 Å, 4 Mo at 2.64–2.77 Å
Mo ×18 at 0.1670 0.0000 0.2500; neighbours 4 S at 2.41–2.46 Å, 6 Mo at 2.67–2.77 Å
Mo ×36 at 0.4938 0.1818 0.2832; neighbours 5 S at 2.39–2.58 Å, 4 Mo at 2.61–2.75 Å
Mo ×36 at 0.8413 0.4915 0.3037; neighbours 4 S at 2.46–2.56 Å, 6 Mo at 2.65–2.75 Å
Mo ×36 at 0.4919 0.1765 0.3233; neighbours 4 S at 2.48–2.57 Å, 6 Mo at 2.65–2.70 Å
S ×36 at 0.6459 0.9605 0.3981; neighbours 4 Mo at 2.41–2.46 Å, 1 Rb at 3.17 Å
S ×18 at 0.0257 0.3590 0.4167; neighbours 4 Mo at 2.46–2.62 Å, 2 Rb at 3.49 Å
S ×36 at 0.9947 0.6198 0.2848; neighbours 4 Mo at 2.46–2.52 Å, 2 Rb at 3.63–3.83 Å
S ×36 at 0.6774 0.9692 0.4698; neighbours 4 Mo at 2.47–2.58 Å, 2 Rb at 3.41 Å
S ×36 at 0.7077 0.6723 0.4902; neighbours 4 Mo at 2.48–2.57 Å, 3 Rb at 3.48–4.06 Å
S ×12 at 0.3333 0.6667 0.4540; neighbours 3 Mo at 2.40 Å, 1 Rb at 3.38 Å
S ×12 at 0.6667 0.3333 0.2664; neighbours 3 Mo at 2.39 Å, 1 Rb at 3.19 Å
Volume 1357.0 Å³ per formula unit, formation energy -54.68 eV per formula unit

---

### Na3Y2Al2P3S3O24
Space group P1 (No. 1), 111 atoms in the conventional cell
Cell: a = 8.444 Å, b = 8.478 Å, c = 22.178 Å, α = 89.89 °, β = 89.11 °, γ = 60.42 °
Na: neighbours 6 to 8 O at 2.20–2.97 Å
Y: neighbours 6 to 8 O at 2.12–2.76 Å
Al: neighbours 6 O at 1.76–2.33 Å
P: neighbours 4 O at 1.50–1.56 Å
S: neighbours 4 O at 1.45–1.48 Å
O: neighbours 0 to 1 P at 1.50–1.56 Å, 0 to 1 Al at 1.76–2.33 Å, 0 to 2 Na at 2.20–2.97 Å, 0 to 1 S at 1.45–1.48 Å, 0 to 2 Y at 2.12–2.76 Å
Volume 460.1 Å³ per formula unit, formation energy -97.70 eV per formula unit

---

### Ce3MnBi5
Space group P6_3/mcm (No. 193), 18 atoms in the conventional cell
Cell: a = 9.600 Å, c = 6.407 Å
Ce ×6 at 0.0000 0.3813 0.7500; neighbours 9 Bi at 3.24–3.44 Å, 6 Ce at 3.93–4.86 Å, 2 Mn at 4.00 Å
Mn ×2 at 0.0000 0.0000 0.5000; neighbours 6 Bi at 2.97 Å, 2 Mn at 3.20 Å, 6 Ce at 4.00 Å
Bi ×6 at 0.2602 0.0000 0.2500; neighbours 2 Mn at 2.97 Å, 5 Ce at 3.24–3.44 Å
Bi ×4 at 0.6667 0.3333 0.0000; neighbours 2 Bi at 3.20 Å, 6 Ce at 3.40 Å
Volume 255.7 Å³ per formula unit, formation energy -7.44 eV per formula unit

---

### Ag2Se
Space group P2_12_12_1 (No. 19), 12 atoms in the conventional cell
Cell: a = 5.081 Å, b = 6.642 Å, c = 7.049 Å
Ag ×4 at 0.9455 0.0599 0.5975; neighbours 4 Se at 2.69–2.95 Å
Ag ×4 at 0.0527 0.7687 0.2760; neighbours 3 Se at 2.58–2.90 Å
Se ×4 at 0.0501 0.9978 0.9733; neighbours 7 Ag at 2.58–2.95 Å
Volume 59.5 Å³ per formula unit, formation energy -0.34 eV per formula unit

---

### SrIrO3
Space group C2/c (No. 15), 60 atoms in the conventional cell
Cell: a = 5.560 Å, b = 9.563 Å, c = 14.141 Å, β = 93.25 °
Sr ×4 at 0.5000 0.5056 0.7500; neighbours 10 O at 2.49–2.79 Å
Sr ×8 at 0.5138 0.1646 0.6014; neighbours 12 O at 2.43–3.38 Å
Ir ×4 at 0.0000 0.0000 0.5000; neighbours 6 O at 1.98–2.00 Å
Ir ×8 at 0.4790 0.1652 0.3463; neighbours 6 O at 2.00–2.06 Å
O ×4 at 0.5000 0.9950 0.7500; neighbours 2 Ir at 2.06 Å, 4 Sr at 2.66–2.78 Å
O ×8 at 0.7332 0.7637 0.7645; neighbours 2 Ir at 2.00–2.02 Å, 4 Sr at 2.48–3.01 Å
O ×8 at 0.3039 0.9028 0.5444; neighbours 2 Ir at 2.00–2.01 Å, 3 Sr at 2.43–2.93 Å
O ×8 at 0.4283 0.6462 0.9034; neighbours 2 Ir at 1.98–2.00 Å, 4 Sr at 2.46–3.34 Å
O ×8 at 0.8259 0.9030 0.5992; neighbours 2 Ir at 1.98–2.01 Å, 4 Sr at 2.49–3.38 Å
Volume 62.6 Å³ per formula unit, formation energy -8.99 eV per formula unit

---

Crystal structures (±0.05 eV/atom)

### NaIn2
Space group Fd-3m (No. 227), 48 atoms in the conventional cell, origin choice 2
Cell: a = 11.134 Å
Na ×16 at 0.0000 0.5000 0.5000; neighbours 6 In at 3.12 Å, 6 Na at 3.94 Å
In ×32 at 0.7774 0.7774 0.2774; neighbours 3 In at 3.07 Å, 3 Na at 3.12 Å
Volume 86.3 Å³ per formula unit, formation energy 0.111 eV/atom
Same arrangement of atoms: RuGa2, UPb2

### GdLuRu2
Space group Fm-3m (No. 225), 16 atoms in the conventional cell
Cell: a = 6.708 Å
Gd ×4 at 0.5000 0.5000 0.5000; neighbours 8 Ru at 2.90 Å, 6 Lu at 3.35 Å, 12 Gd at 4.74 Å
Lu ×4 at 0.0000 0.0000 0.0000; neighbours 8 Ru at 2.90 Å, 6 Gd at 3.35 Å
Ru ×8 at 0.7500 0.7500 0.7500; neighbours 4 Lu at 2.90 Å, 4 Gd at 2.90 Å, 6 Ru at 3.35 Å
Volume 75.5 Å³ per formula unit, formation energy -0.291 eV/atom